G3Sn (P6_3/mmc), G = Co, Rh and Ir (calculated, machine-learned potential, ±5 kJ/mol per atom)

| compound | a (Å) | c (Å) | shortest distance from G (Å) | energy of formation (kJ/mol) |
| --- | --- | --- | --- | --- |
| Co3Sn | 5.302 | 4.235 | 2.52 | 14 |
| Rh3Sn | 5.560 | 4.444 | 2.72 | −115 |
| Ir3Sn | 5.610 | 4.482 | 2.74 | 12 |

* * *

T5Sn4 (Pnma), T = Pr, Nd, Sm, Tb and Dy

compound  a (Å)  b (Å)   c (Å)  volume per formula unit (Å³)  T–Sn distance (Å)  formation energy from the elements (kJ/mol)
Pr5Sn4    8.121  15.873  8.419  271.3                         3.10               -801
Nd5Sn4    8.067  15.781  8.371  266.4                         3.09               -803
Sm5Sn4    7.978  15.664  8.300  259.3                         3.06               -801
Tb5Sn4    7.916  15.387  8.127  247.5                         3.01               -785
Dy5Sn4    7.901  15.308  8.091  244.6                         3.00               -780

* * *

QSn3 (P6_3/mmc), Q = Zn, Cd and Hg (±0.05 eV/atom)

compound: ZnSn3, CdSn3, HgSn3
a (Å): 6.441, 6.539, 6.538
c (Å): 5.314, 5.459, 5.487
volume per formula unit (Å³): 95.5, 101.1, 101.6
formation energy (eV/atom): 0.138, 0.098, 0.084